Mixtures of solids and their lowest-energy products at 0 K (calculated)

AcI3 + Mn: no products of lower energy found
3 SnCl4 + 4 Nd → 3 Sn + 4 NdCl3   -26.00 ± 0.4 eV
2 PbS + Zr → 2 Pb + ZrS2   -3.25 ± 0.17 eV
Na2O + MgO: no products of lower energy found
PCl3 + Os: no products of lower energy found
La2Te3 + Hg: no products of lower energy found


AcI3 + 3 K -> Ac + 3 KI   -345 ± 13 kJ/mol
CrI3 + Fe: no products of lower energy found
Ag2Se + Ba -> 2 Ag + BaSe   -421 ± 15 kJ/mol


AcI3 + TlI3: no products of lower energy found

2 ReF7 + GeF2 -> GeF4 + 2 ReF6
Formation energies (kJ/mol): ReF7 -1486.8; GeF2 -626.4; GeF4 -1236.2; ReF6 -1388.5.
ΔE = 1×(-1236.2) + 2×(-1388.5) − 2×(-1486.8) − 1×(-626.4) ≈ -413 ± 13 kJ/mol

SnO2 + Au: no products of lower energy found

3 GeSe + 2 Ho -> 3 Ge + Ho2Se3
Formation energies (kJ/mol): GeSe -47; Ho 0; Ge 0; Ho2Se3 -1038.
ΔE = 3×(0) + 1×(-1038) − 3×(-47) − 2×(0) = -897 ± 30 kJ/mol

4 In2Te3 + 6 Pu -> 4 In + In4Te3 + 3 Pu2Te3
Formation energies (kJ/mol): In2Te3 -189.8; Pu 0.0; In 0.0; In4Te3 -235.5; Pu2Te3 -698.2.
ΔE = 4×(0.0) + 1×(-235.5) + 3×(-698.2) − 4×(-189.8) − 6×(0.0) ≈ -1571 ± 100 kJ/mol

BeCl2 + NdCl3: no products of lower energy found

TlI + Cr: no products of lower energy found

BaBr2 + CrBr3: no products of lower energy found


2 AcI3 + 3 Sm ⟶ 2 Ac + 3 SmI2   -76 ± 5 kcal/mol
PbTe + Pr2Te3: no products of lower energy found
Y2Te3 + Ti: no products of lower energy found
La2S3 + CaS: no products of lower energy found
TcBr4 + 2 Ni ⟶ Tc + 2 NiBr2   -48 ± 3 kcal/mol
FeI2 + TbI3: no products of lower energy found
BBr3 + TlBr: no products of lower energy found
Dy2O3 + Re: no products of lower energy found
3 RbF + PdF2 ⟶ Rb3PdF5   -23 ± 1.5 kcal/mol
HgF2 + CsF ⟶ CsHgF3   -10 ± 0.8 kcal/mol


AcI3 + SmI3: no products of lower energy found

Eu2O3 + 2 Y → 2 Eu + Y2O3
Formation energies (kcal/mol): Eu2O3 -398.4; Y 0.0; Eu 0.0; Y2O3 -459.8.
ΔE = 2×(0.0) + 1×(-459.8) − 1×(-398.4) − 2×(0.0) ≈ -61 ± 3 kcal/mol

9 PbSe2 + 12 Cr → 7 Pb + 4 Cr3Se4 + 2 PbSe
Formation energies (kcal/mol): PbSe2 -22.34; Cr 0.00; Pb 0.00; Cr3Se4 -113.86; PbSe -23.39.
ΔE = 7×(0.00) + 4×(-113.86) + 2×(-23.39) − 9×(-22.34) − 12×(0.00) ≈ -301 ± 30 kcal/mol


Relaxed crystal structures (±0.07 eV per atom)

### Ac2IrCu
Space group Fm-3m (No. 225), 16 atoms in the conventional cell
Cell: a = 7.413 Å
Ac ×8 at 0.2500 0.7500 0.7500; neighbours 4 Cu at 3.21 Å, 4 Ir at 3.21 Å, 18 Ac at 3.71–5.24 Å
Cu ×4 at 0.0000 0.0000 0.0000; neighbours 8 Ac at 3.21 Å
Ir ×4 at 0.5000 0.5000 0.5000; neighbours 8 Ac at 3.21 Å
Volume 101.9 Å³ per formula unit, formation energy −1.12 eV per formula unit

### NaN3
Space group P-1 (No. 2), 4 atoms in the conventional cell
Cell: a = 3.456 Å, b = 3.468 Å, c = 6.653 Å, α = 100.25 °, β = 97.84 °, γ = 90.03 °
Na ×1 at 0.0000 0.0000 0.0000; neighbours 6 N at 2.45–2.79 Å
N ×2 at 0.0218 0.0278 0.4237; neighbours 1 N at 1.10 Å, 1 Na at 2.79 Å
N ×1 at 0.5000 0.5000 0.0000; neighbours 4 Na at 2.45 Å
Volume 77.7 Å³ per formula unit, formation energy 2.97 eV per formula unit

### KMg2P2O8
Space group C2/c (No. 15), 52 atoms in the conventional cell
Cell: a = 18.034 Å, b = 5.223 Å, c = 9.396 Å, β = 117.87 °
K ×4 at 0.0000 0.2481 0.2500; neighbours 8 O at 2.75–3.06 Å
Mg ×8 at 0.8498 0.3191 0.7713; neighbours 4 O at 1.91–1.97 Å
P ×8 at 0.6393 0.3116 0.5330; neighbours 4 O at 1.51–1.60 Å
O ×8 at 0.5941 0.2380 0.3569; neighbours 1 P at 1.51 Å, 1 Mg at 1.92 Å, 2 K at 2.97–3.06 Å
O ×8 at 0.8709 0.0949 0.9469; neighbours 1 P at 1.51 Å, 1 Mg at 1.91 Å, 1 K at 2.82 Å
O ×8 at 0.6131 0.1537 0.6381; neighbours 1 P at 1.52 Å, 1 Mg at 1.92 Å, 1 K at 2.75 Å
O ×8 at 0.7359 0.2396 0.5992; neighbours 1 P at 1.60 Å, 1 Mg at 1.97 Å
Volume 195.6 Å³ per formula unit, formation energy −33.97 eV per formula unit

### Mn2NiSi
Space group F-43m (No. 216), 16 atoms in the conventional cell
Cell: a = 5.688 Å
Mn ×4 at 0.5000 0.0000 0.5000; neighbours 4 Si at 2.46 Å, 4 Mn at 2.46 Å, 6 Ni at 2.84 Å
Mn ×4 at 0.7500 0.7500 0.2500; neighbours 4 Mn at 2.46 Å, 4 Ni at 2.46 Å, 6 Si at 2.84 Å
Si ×4 at 0.2500 0.7500 0.2500; neighbours 10 Mn at 2.46–2.84 Å, 4 Ni at 2.46 Å
Ni ×4 at 0.5000 0.5000 0.5000; neighbours 10 Mn at 2.46–2.84 Å, 4 Si at 2.46 Å
Volume 46.0 Å³ per formula unit, formation energy −1.07 eV per formula unit